## Relaxed crystal structure (computed, ±0.05 eV/atom)

### Ta2MnRu
Space group P4/mmm (No. 123), 4 atoms in the conventional cell
Cell: a = 3.089 Å, c = 6.235 Å
Ta ×2 at 0.0000 0.0000 0.7606; neighbours 4 Mn at 2.65 Å, 4 Ru at 2.72 Å, 6 Ta at 2.99–3.25 Å
Mn ×1 at 0.5000 0.5000 0.0000; neighbours 8 Ta at 2.65 Å, 4 Mn at 3.09 Å, 2 Ru at 3.12 Å
Ru ×1 at 0.5000 0.5000 0.5000; neighbours 8 Ta at 2.72 Å, 4 Ru at 3.09 Å, 2 Mn at 3.12 Å
Volume 59.5 Å³ per formula unit, formation energy -0.305 eV/atom
Same arrangement of atoms: CoNiAl2, HfPd2In, Mg2PdAg, TiPd2In